# TlTaO3 polymorphs (computed, from a machine-learned potential, ±7 meV/atom)

A) P1, 66.4 Å³ per formula unit, relative energy 81 meV/atom
   Ta: 6 O at 1.89–2.20 Å
   Tl: 12 O at 2.75–3.01 Å
   O: 2 Ta at 1.89–2.20 Å, 4 Tl at 2.75–3.01 Å

B) Fd-3m, 74.6 Å³ per formula unit, relative energy 3 meV/atom
   Ta: 6 O at 1.98 Å
   Tl: 6 O at 2.74 Å
   O: 2 Ta at 1.98 Å, 2 Tl at 2.74 Å

C) C2/c, 74.4 Å³ per formula unit, relative energy 0 meV/atom
   Ta: 6 O at 1.97–2.00 Å
   Tl: 6 O at 2.61–2.96 Å
   O: 2 Ta at 1.97–2.00 Å, 2 Tl at 2.61–2.96 Å

* * *

# Tm10Ti6O27 polymorphs (±7 kcal/mol)

A) P1, 520.6 Å³ per formula unit, relative energy 0.0 kcal/mol
   Tm: 5 to 8 O at 2.10–2.94 Å
   Ti: 5 to 6 O at 1.82–2.16 Å
   O: 1 to 4 Tm at 2.10–2.94 Å, 0 to 2 Ti at 1.82–2.16 Å

B) P1, 520.0 Å³ per formula unit, relative energy 15.6 kcal/mol
   Tm: 6 to 8 O at 2.07–3.11 Å
   Ti: 6 O at 1.81–2.41 Å
   O: 0 to 3 Ti at 1.81–2.41 Å, 0 to 4 Tm at 2.07–3.11 Å

* * *

# Tm2Au2In polymorphs (±0.8 kcal/mol)

A) P4_2/mnm, 109.8 Å³ per formula unit, energy above the lowest 0.0 kcal/mol; a = 7.747 Å, c = 7.320 Å
   Tm (0.159, 0.841, 0.500): 6 Au at 2.86–3.00 Å, 4 In at 3.44 Å, 7 Tm at 3.48–4.23 Å
   Tm (0.681, 0.681, 0.500): 6 Au at 2.88–2.95 Å, 4 In at 3.38 Å, 7 Tm at 3.67–4.23 Å
   In (0.000, 0.500, 0.250): 4 Au at 3.05 Å, 8 Tm at 3.38–3.44 Å
   Au (0.371, 0.629, 0.272): 2 Au at 2.82–3.34 Å, 6 Tm at 2.86–3.00 Å, 2 In at 3.05 Å
B) P4/mbm, 110.2 Å³ per formula unit, energy above the lowest 0.1 kcal/mol; a = 7.743 Å, c = 3.678 Å
   Tm (0.331, 0.169, 0.000): 6 Au at 2.88–2.97 Å, 4 In at 3.42 Å, 7 Tm at 3.68–4.07 Å
   In (0.000, 0.000, 0.500): 4 Au at 3.04 Å, 8 Tm at 3.42 Å
   Au (0.129, 0.371, 0.500): 1 Au at 2.83 Å, 6 Tm at 2.88–2.97 Å, 2 In at 3.04 Å

* * *

# Tm2Fe17C3 polymorphs (±7 meV/atom)

1) R-3m, 266.8 Å³ per formula unit, energy above the lowest 0 meV/atom
   Tm: 3 C at 2.48 Å, 19 Fe at 3.07–3.32 Å, 1 Tm at 3.97 Å
   Fe: 10 Fe at 2.44–2.64 Å, 2 Tm at 3.31 Å
   Fe: 1 C at 1.86 Å, 10 Fe at 2.44–2.72 Å, 2 Tm at 3.11 Å
   Fe: 1 C at 1.92 Å, 9 Fe at 2.47–2.67 Å, 3 Tm at 3.11–3.32 Å
   Fe: 13 Fe at 2.40–2.72 Å, 1 Tm at 3.07 Å
   C: 4 Fe at 1.86–1.92 Å, 2 Tm at 2.48 Å

2) P6_3/mmc, 267.0 Å³ per formula unit, energy above the lowest 0 meV/atom
   Tm: 3 C at 2.50 Å, 20 Fe at 2.98–3.24 Å
   Tm: 3 C at 2.46 Å, 18 Fe at 3.07–3.37 Å, 2 Tm at 4.17 Å
   Fe: 1 C at 1.86 Å, 10 Fe at 2.38–2.71 Å, 2 Tm at 3.07–3.13 Å
   Fe: 13 Fe at 2.38–2.71 Å, 1 Tm at 2.98 Å
   Fe: 1 C at 1.92 Å, 9 Fe at 2.48–2.68 Å, 3 Tm at 3.12–3.37 Å
   Fe: 10 Fe at 2.46–2.64 Å, 2 Tm at 3.24 Å
   C: 4 Fe at 1.86–1.92 Å, 2 Tm at 2.46–2.50 Å